BeRN2, R = C, Si and Ge, space group Pna2_1 (No. 33) (calculated, ±0.05 eV per atom)

compound: BeCN2, BeSiN2, BeGeN2
a (Å): 4.381, 4.959, 5.134
b (Å): 5.268, 5.729, 5.893
c (Å): 4.224, 4.660, 4.822
R–N distance (Å): 1.46, 1.73, 1.84
energy of formation (eV per formula unit): -1.89, -5.62, -3.16

* * *

BeXO3, X = Ce, Nd, Pm and Tb, space group Pm-3m (No. 221) (±0.7 kcal/mol per atom)

compound	a (Å)	volume per formula unit (Å³)	formation energy from the elements (kcal/mol)
BeCeO3	3.541	44.4	-360
BeNdO3	3.591	46.3	-320
BePmO3	3.586	46.1	-320
BeTbO3	3.504	43.0	-322

* * *

BeM, M = Ti, Co, Ni and Cu, space group Pm-3m (No. 221) (±1.2 kcal/mol per atom)

compound  a (Å)  volume per formula unit (Å³)  formation energy from the elements (kcal/mol)
BeTi      2.931  25.2                          −7
BeCo      2.594  17.5                          −12
BeNi      2.601  17.6                          −21
BeCu      2.684  19.3                          −4

* * *

ZCo2Al, Z = Ti, V, Fe, Ni and Zn, space group Fm-3m (No. 225) (±0.05 eV per atom)

| compound | a (Å) | volume per formula unit (Å³) | formation energy (eV per formula unit) |
| --- | --- | --- | --- |
| TiCo2Al | 5.825 | 49.4 | −2.43 |
| VCo2Al | 5.751 | 47.6 | −1.60 |
| FeCo2Al | 5.688 | 46.0 | −1.44 |
| NiCo2Al | 5.643 | 44.9 | −0.84 |
| ZnCo2Al | 5.717 | 46.7 | −1.17 |